Crystal structure (calculated, ±0.7 kcal/mol per atom)

### TlNiF3
Space group Pm-3m (No. 221), 5 atoms in the conventional cell
Cell: a = 4.072 Å
Tl ×1 at 0.0000 0.0000 0.0000; neighbours 12 F at 2.88 Å
Ni ×1 at 0.5000 0.5000 0.5000; neighbours 6 F at 2.04 Å
F ×3 at 0.0000 0.5000 0.5000; neighbours 2 Ni at 2.04 Å, 4 Tl at 2.88 Å
Volume 67.5 Å³ per formula unit, formation energy -239 kcal/mol